# Crystal structures (calculated, machine-learned potential, ±1.2 kcal/mol per atom)

Cs2HfCl6
Space group Fm-3m (No. 225), 36 atoms in the conventional cell
Cell: a = 10.257 Å
Cs ×8 at 0.7500 0.7500 0.7500; neighbours 12 Cl at 3.63 Å
Hf ×4 at 0.5000 0.0000 0.5000; neighbours 6 Cl at 2.45 Å
Cl ×24 at 0.5000 0.5000 0.7613; neighbours 1 Hf at 2.45 Å, 4 Cs at 3.63 Å
Volume 269.8 Å³ per formula unit, formation energy -488 kcal/mol
Same arrangement of atoms: Cs2MoBr6, K2OsBr6, Cs2SnI6, Rb2PdCl6

TmNi2Al3
Space group P6/mmm (No. 191), 18 atoms in the conventional cell
Cell: a = 8.933 Å, c = 4.040 Å
Tm ×1 at 0.0000 0.0000 0.0000; neighbours 6 Ni at 2.81 Å, 12 Al at 3.33 Å, 2 Tm at 4.04 Å
Tm ×2 at 0.3333 0.6667 0.5000; neighbours 6 Ni at 3.10 Å, 12 Al at 3.15–3.28 Å, 2 Tm at 4.04 Å
Al ×3 at 0.5000 0.0000 0.0000; neighbours 4 Ni at 2.47 Å, 4 Al at 2.72 Å, 4 Tm at 3.28 Å
Al ×6 at 0.7031 0.0000 0.5000; neighbours 4 Ni at 2.47 Å, 4 Al at 2.65–2.72 Å, 4 Tm at 3.15–3.33 Å
Ni ×6 at 0.1816 0.3632 0.0000; neighbours 6 Al at 2.47 Å, 3 Tm at 2.81–3.10 Å, 2 Ni at 2.81 Å
Volume 93.1 Å³ per formula unit, formation energy -92 kcal/mol
Same arrangement of atoms: YNi2Al3, GdNi2Al3, TbNi2Al3, LuNi2Al3

Nd5BSi3
Space group P6_3/mcm (No. 193), 18 atoms in the conventional cell
Cell: a = 8.785 Å, c = 6.504 Å
Nd ×6 at 0.0000 0.7564 0.2500; neighbours 2 B at 2.69 Å, 5 Si at 3.05–3.52 Å, 10 Nd at 3.71–3.89 Å
Nd ×4 at 0.6667 0.3333 0.0000; neighbours 6 Si at 3.14 Å, 8 Nd at 3.25–3.76 Å
Si ×6 at 0.0000 0.3980 0.2500; neighbours 9 Nd at 3.05–3.52 Å
B ×2 at 0.0000 0.0000 0.0000; neighbours 6 Nd at 2.69 Å
Volume 217.4 Å³ per formula unit, formation energy -106 kcal/mol
Same arrangement of atoms: Ce5CuPb3, Dy5NiPb3, Tb5NiPb3, Hf5Al3C

LiLaTi4O12
Space group Cm (No. 8), 36 atoms in the conventional cell
Cell: a = 7.376 Å, b = 7.981 Å, c = 7.864 Å, β = 90.10 °
Li ×2 at 0.6736 0.5000 0.0002; neighbours 4 O at 1.94–2.04 Å
La ×2 at 0.9792 0.5000 0.5004; neighbours 12 O at 2.53–2.77 Å
Ti ×4 at 0.2435 0.7285 0.7681; neighbours 6 O at 1.83–2.17 Å
Ti ×4 at 0.2448 0.7282 0.2321; neighbours 6 O at 1.83–2.18 Å
O ×4 at 0.9881 0.2657 0.7187; neighbours 2 Ti at 1.87–1.92 Å, 1 La at 2.54 Å
O ×4 at 0.9896 0.7319 0.2809; neighbours 2 Ti at 1.87–1.92 Å, 1 La at 2.53 Å
O ×2 at 0.2417 0.5000 0.7464; neighbours 2 Ti at 1.83 Å, 1 La at 2.73 Å
O ×2 at 0.7351 0.5000 0.7468; neighbours 1 Li at 2.04 Å, 2 Ti at 2.17 Å, 1 La at 2.65 Å
O ×2 at 0.7349 0.5000 0.2534; neighbours 1 Li at 2.04 Å, 2 Ti at 2.18 Å, 1 La at 2.65 Å
O ×2 at 0.2464 0.5000 0.2532; neighbours 2 Ti at 1.83 Å, 1 La at 2.77 Å
O ×4 at 0.7367 0.2637 0.0000; neighbours 2 Ti at 1.85 Å, 1 Li at 1.94 Å
O ×4 at 0.2373 0.7501 0.4999; neighbours 2 Ti at 2.11 Å, 2 La at 2.68–2.76 Å
Volume 231.5 Å³ per formula unit, formation energy -1085 kcal/mol

Li3CrO4
Space group I222 (No. 23), 16 atoms in the conventional cell
Cell: a = 4.409 Å, b = 4.425 Å, c = 8.492 Å
Li ×4 at 0.0000 0.0000 0.7482; neighbours 4 O at 1.94–1.96 Å
Li ×2 at 0.0000 0.5000 0.5000; neighbours 4 O at 1.97 Å
Cr ×2 at 0.5000 0.0000 0.5000; neighbours 4 O at 1.70 Å
O ×8 at 0.2793 0.2284 0.6140; neighbours 1 Cr at 1.70 Å, 3 Li at 1.94–1.97 Å
Volume 82.8 Å³ per formula unit, formation energy -398 kcal/mol

ZnMo2O4
Space group Pnma (No. 62), 28 atoms in the conventional cell
Cell: a = 9.645 Å, b = 2.769 Å, c = 10.426 Å
Zn ×4 at 0.2471 0.2500 0.8117; neighbours 7 O at 2.16–2.20 Å
Mo ×4 at 0.4198 0.7500 0.5756; neighbours 6 O at 2.02–2.25 Å, 4 Mo at 2.61–2.77 Å
Mo ×4 at 0.5399 0.2500 0.9009; neighbours 6 O at 2.04–2.16 Å, 4 Mo at 2.60–2.77 Å
O ×4 at 0.8803 0.7500 0.5824; neighbours 3 Mo at 2.04–2.08 Å, 2 Zn at 2.19 Å
O ×4 at 0.0521 0.7500 0.2179; neighbours 3 Mo at 2.05–2.10 Å, 1 Zn at 2.17 Å
O ×4 at 0.6289 0.7500 0.5721; neighbours 3 Mo at 2.02–2.12 Å, 2 Zn at 2.16 Å
O ×4 at 0.7978 0.2500 0.3467; neighbours 3 Mo at 2.16–2.25 Å, 2 Zn at 2.20 Å
Volume 69.6 Å³ per formula unit, formation energy -278 kcal/mol

---

# Crystal structure (±0.03 eV per atom)

### NbPO5
Space group Pnma (No. 62), 28 atoms in the conventional cell
Cell: a = 7.584 Å, b = 6.440 Å, c = 7.306 Å
Nb ×4 at 0.6554 0.7500 0.2423
P ×4 at 0.6207 0.2500 0.1271
O ×4 at 0.5450 0.7500 0.9923
O ×4 at 0.6243 0.2500 0.6712
O ×8 at 0.6223 0.0574 0.2473
O ×4 at 0.7136 0.7500 0.5050
Volume 89.2 Å³ per formula unit, formation energy -19.01 eV per formula unit